Mixtures of solids and their lowest-energy products at 0 K (calculated, from a machine-learned potential)

Tm2O3 + Na: no products of lower energy found

Tl2Te3 + Sc2Te3 -> 2 Te + 2 ScTlTe2
Formation energies (kcal/mol): Tl2Te3 -19.4; Sc2Te3 -165.0; Te 0.0; ScTlTe2 -95.7.
ΔE = 2×(0.0) + 2×(-95.7) − 1×(-19.4) − 1×(-165.0) ≈ -7 ± 9 kcal/mol

2 CsI + 6 HI -> 3 H2 + 2 CsI4
Formation energies (kcal/mol): CsI -83.22; HI 0.05; H2 0.00; CsI4 -87.36.
ΔE = 3×(0.00) + 2×(-87.36) − 2×(-83.22) − 6×(0.05) ≈ -9 ± 20 kcal/mol

PbTe + HgTe: no products of lower energy found

6 AgF + Mo -> 6 Ag + MoF6
Formation energies (kcal/mol): AgF -48.78; Mo 0.00; Ag 0.00; MoF6 -388.32.
ΔE = 6×(0.00) + 1×(-388.32) − 6×(-48.78) − 1×(0.00) ≈ -96 ± 6 kcal/mol

LaCl3 + Ir: no products of lower energy found

Yb2O3 + Ho2O3: no products of lower energy found

2 PI3 + 3 Ca -> 2 P + 3 CaI2
Formation energies (kJ/mol): PI3 -23; Ca 0; P 0; CaI2 -537.
ΔE = 2×(0) + 3×(-537) − 2×(-23) − 3×(0) = -1565 ± 20 kJ/mol

Tm2Te3 + Bi: no products of lower energy found

Y2S3 + Rh2S3: no products of lower energy found
DyCl3 + 3 Li = Dy + 3 LiCl   -217 ± 13 kJ/mol
CdO + Ag: no products of lower energy found